Crystal structures (calculated, machine-learned potential, ±5 kJ/mol per atom)

BaV4O8
Space group P-1 (No. 2), 13 atoms in the conventional cell
Cell: a = 5.567 Å, b = 5.676 Å, c = 6.305 Å, α = 98.84 °, β = 97.85 °, γ = 116.41 °
Ba ×1; neighbours 10 O at 2.71–3.45 Å
V ×2; neighbours 5 O at 1.74–2.07 Å
V ×2; neighbours 5 O at 1.85–2.12 Å
O ×2; neighbours 2 V at 1.74–1.92 Å, 1 Ba at 2.71 Å
O ×2; neighbours 3 V at 1.87–2.12 Å, 1 Ba at 2.95 Å
O ×2; neighbours 3 V at 1.89–2.07 Å, 1 Ba at 2.94 Å
O ×2; neighbours 2 V at 1.84 Å, 2 Ba at 2.83–3.45 Å
Volume 171.5 Å³ per formula unit, formation energy -3233 kJ/mol

---

Na2YGeP3O12
Space group Cc (No. 9), 76 atoms in the conventional cell
Cell: a = 15.177 Å, b = 8.782 Å, c = 8.884 Å, β = 124.63 °
Na ×4; neighbours 7 O at 2.23–2.62 Å
Na ×4; neighbours 6 O at 2.27–2.56 Å
Y ×4; neighbours 6 O at 2.13–2.24 Å
Ge ×4; neighbours 6 O at 1.87–1.96 Å
P ×4; neighbours 4 O at 1.49–1.58 Å
P ×4; neighbours 4 O at 1.50–1.55 Å
P ×4; neighbours 4 O at 1.49–1.57 Å
O ×4; neighbours 1 P at 1.49 Å, 1 Y at 2.13 Å, 1 Na at 2.39 Å
O ×4; neighbours 1 P at 1.50 Å, 1 Y at 2.13 Å, 1 Na at 2.32 Å
O ×4; neighbours 1 P at 1.49 Å, 1 Y at 2.20 Å, 1 Na at 2.60 Å
O ×4; neighbours 1 P at 1.57 Å, 1 Ge at 1.94 Å, 1 Na at 2.50 Å
O ×4; neighbours 1 P at 1.55 Å, 1 Ge at 1.87 Å
O ×4; neighbours 1 P at 1.58 Å, 1 Ge at 1.95 Å, 2 Na at 2.56–2.62 Å
O ×4; neighbours 1 P at 1.50 Å, 1 Y at 2.15 Å, 1 Na at 2.32 Å
O ×4; neighbours 1 P at 1.54 Å, 1 Y at 2.24 Å, 2 Na at 2.32–2.37 Å
O ×4; neighbours 1 P at 1.51 Å, 1 Y at 2.20 Å, 1 Na at 2.55 Å
O ×4; neighbours 1 P at 1.55 Å, 1 Ge at 1.90 Å, 1 Na at 2.27 Å
O ×4; neighbours 1 P at 1.55 Å, 1 Ge at 1.88 Å
O ×4; neighbours 1 P at 1.57 Å, 1 Ge at 1.96 Å, 2 Na at 2.23–2.45 Å
Volume 243.6 Å³ per formula unit, formation energy -4847 kJ/mol

---

K3PrCl6
Space group Fm-3m (No. 225), 40 atoms in the conventional cell
Cell: a = 11.203 Å
K ×8; neighbours 12 Cl at 3.96 Å
K ×4; neighbours 6 Cl at 2.90 Å
Pr ×4; neighbours 6 Cl at 2.70 Å
Cl ×24; neighbours 1 Pr at 2.70 Å, 5 K at 2.90–3.96 Å
Volume 351.5 Å³ per formula unit, formation energy -2240 kJ/mol
Same arrangement of atoms: K3IrF6, K3YBr6, K3InI6, K3PrBr6

---

UTeO
Space group P4/nmm (No. 129), 6 atoms in the conventional cell
Cell: a = 3.890 Å, c = 8.608 Å
U ×2; neighbours 4 O at 2.33 Å, 4 Te at 3.19 Å
Te ×2; neighbours 4 U at 3.19 Å
O ×2; neighbours 4 U at 2.33 Å
Volume 65.1 Å³ per formula unit, formation energy -713 kJ/mol

---

Na2MgH32S2O24
Space group P-1 (No. 2), 61 atoms in the conventional cell
Cell: a = 6.526 Å, b = 6.568 Å, c = 14.402 Å, α = 87.49 °, β = 79.70 °, γ = 65.96 °
Na ×2; neighbours 6 O at 2.35–2.46 Å
Mg ×1; neighbours 6 O at 2.04–2.09 Å
H ×2; neighbours 1 O at 0.97 Å
H ×2; neighbours 1 O at 0.97 Å
H ×2; neighbours 1 O at 0.97 Å
H ×2; neighbours 1 O at 0.97 Å
H ×2; neighbours 1 O at 0.97 Å
H ×2; neighbours 1 O at 0.97 Å
H ×2; neighbours 1 O at 0.98 Å
H ×2; neighbours 1 O at 0.97 Å
H ×2; neighbours 1 O at 0.97 Å
H ×2; neighbours 1 O at 0.97 Å
H ×2; neighbours 1 O at 0.97 Å
H ×2; neighbours 1 O at 0.98 Å
H ×2; neighbours 1 O at 0.97 Å
H ×2; neighbours 1 O at 0.98 Å
H ×2; neighbours 1 O at 0.97 Å
H ×2; neighbours 1 O at 0.97 Å
S ×2; neighbours 4 O at 1.47 Å
O ×2; neighbours 1 S at 1.48 Å
O ×2; neighbours 1 S at 1.47 Å
O ×2; neighbours 1 S at 1.48 Å
O ×2; neighbours 1 S at 1.47 Å
O ×2; neighbours 2 H at 0.97 Å, 1 Mg at 2.05 Å
O ×2; neighbours 2 H at 0.97 Å, 1 Mg at 2.09 Å
O ×2; neighbours 2 H at 0.97 Å, 1 Mg at 2.04 Å
O ×2; neighbours 2 H at 0.97 Å, 1 Na at 2.41 Å
O ×2; neighbours 2 H at 0.97 Å, 2 Na at 2.35–2.46 Å
O ×2; neighbours 2 H at 0.97 Å, 2 Na at 2.39–2.42 Å
O ×2; neighbours 2 H at 0.97 Å, 1 Na at 2.43 Å
O ×2; neighbours 2 H at 0.97 Å
Volume 554.4 Å³ per formula unit, formation energy -7936 kJ/mol

---

Ca3B5Cl2O21
Space group Pc (No. 7), 62 atoms in the conventional cell
Cell: a = 8.365 Å, b = 8.140 Å, c = 15.599 Å, β = 119.53 °
Ca ×2; neighbours 7 O at 2.28–2.73 Å, 1 Cl at 2.95 Å
Ca ×2; neighbours 9 O at 2.28–3.02 Å
Ca ×2; neighbours 6 O at 2.31–2.59 Å, 1 Cl at 2.72 Å
B ×2; neighbours 3 O at 1.34–1.38 Å
B ×2; neighbours 3 O at 1.35–1.38 Å
B ×2; neighbours 3 O at 1.30–1.42 Å
B ×2; neighbours 4 O at 1.42–1.47 Å
B ×2; neighbours 4 O at 1.42–1.51 Å
Cl ×2; neighbours 2 Ca at 2.72–2.95 Å
Cl ×2; neighbours 2 O at 1.47 Å
O ×2; neighbours 2 B at 1.38–1.42 Å, 1 Ca at 2.45 Å
O ×2; neighbours 2 B at 1.37–1.42 Å, 1 Ca at 2.42 Å
O ×2; neighbours 2 B at 1.34–1.49 Å, 1 Ca at 2.41 Å
O ×2; neighbours 2 B at 1.38–1.41 Å, 1 Ca at 2.51 Å
O ×2; neighbours 2 B at 1.35–1.51 Å, 1 Ca at 2.37 Å
O ×2; neighbours 2 B at 1.37–1.42 Å, 1 Ca at 2.42 Å
O ×2; neighbours 1 B at 1.30 Å, 2 Ca at 2.31 Å
O ×2; neighbours 1 O at 1.21 Å
O ×2; neighbours 1 B at 1.47 Å, 1 O at 1.55 Å, 2 Ca at 2.53–2.59 Å
O ×2; neighbours 1 B at 1.47 Å, 1 O at 1.55 Å, 2 Ca at 2.48–2.54 Å
O ×2; neighbours 1 B at 1.42 Å, 1 Ca at 2.34 Å
O ×2; neighbours 1 B at 1.43 Å, 2 Ca at 2.28–2.34 Å
O ×2; neighbours 3 Ca at 2.28–2.33 Å
O ×2; neighbours 1 O at 1.21 Å, 1 Ca at 3.02 Å
O ×2; neighbours 1 O at 1.21 Å
O ×2; neighbours 1 O at 1.27 Å, 1 Ca at 2.73 Å
O ×2; neighbours 1 O at 1.21 Å
O ×2; neighbours 1 Cl at 1.47 Å
O ×2; neighbours 1 Cl at 1.47 Å, 1 Ca at 2.61 Å
O ×2; neighbours 1 O at 1.26 Å, 1 Ca at 2.81 Å
O ×2; neighbours 2 O at 1.26 Å
Volume 462.1 Å³ per formula unit, formation energy -4813 kJ/mol

---

NaUN3O11
Space group P2_13 (No. 198), 64 atoms in the conventional cell
Cell: a = 9.935 Å
Na ×4; neighbours 7 O at 2.34–2.64 Å
U ×4; neighbours 8 O at 1.76–2.47 Å
N ×12; neighbours 3 O at 1.21–1.29 Å
O ×12; neighbours 1 N at 1.21 Å, 1 Na at 2.64 Å
O ×12; neighbours 1 N at 1.26 Å, 1 U at 2.47 Å
O ×12; neighbours 1 N at 1.29 Å, 1 Na at 2.39 Å, 1 U at 2.47 Å
O ×4; neighbours 1 U at 1.78 Å, 1 Na at 2.34 Å
O ×4; neighbours 1 U at 1.76 Å
Volume 245.2 Å³ per formula unit, formation energy -1882 kJ/mol

---

SiO2
Space group P1 (No. 1), 90 atoms in the conventional cell
Cell: a = 10.745 Å, b = 11.078 Å, c = 11.361 Å, α = 91.03 °, β = 90.42 °, γ = 90.71 °
Si: neighbours 4 O at 1.58–1.67 Å, 0 to 1 Si at 2.33–2.35 Å
O: neighbours 2 Si at 1.58–1.67 Å
Volume 45.1 Å³ per formula unit, formation energy -885 kJ/mol